Relaxed crystal structures (calculated, ±0.05 eV/atom)

AlH6ClO4
Space group C2/c (No. 15), 48 atoms in the conventional cell
Cell: a = 8.734 Å, b = 13.228 Å, c = 5.131 Å, β = 124.39 °
Al ×4 at 0.5000 0.5501 0.7500
H ×8 at 0.2486 0.9243 0.8400
H ×8 at 0.2332 0.6496 0.7048
H ×8 at 0.4100 0.7152 0.8932
Cl ×4 at 0.5000 0.8353 0.2500
O ×8 at 0.1390 0.9606 0.6833
O ×8 at 0.3505 0.6632 0.7303
Volume 122.3 Å³ per formula unit, formation energy -1.600 eV/atom

AlH12Cl3O6
Space group R-3c (No. 167), 132 atoms in the conventional cell
Cell: a = 11.780 Å, c = 11.961 Å
Al ×6 at 0.0000 0.0000 0.5000
H ×36 at 0.8694 0.5316 0.4210
H ×36 at 0.7389 0.5174 0.4763
Cl ×18 at 0.3997 0.0664 0.5833
O ×36 at 0.7734 0.4777 0.4239
Volume 239.6 Å³ per formula unit, formation energy -1.348 eV/atom

AlRuH20Cl6O10
Space group P2_1/c (No. 14), 76 atoms in the conventional cell
Cell: a = 6.975 Å, b = 11.423 Å, c = 12.235 Å, β = 121.68 °
Al ×2 at 0.5000 0.5000 0.0000
H ×4 at 0.2636 0.8596 0.3170
H ×4 at 0.5375 0.3320 0.3882
H ×4 at 0.1958 0.1651 0.7013
H ×4 at 0.6724 0.8044 0.6025
H ×4 at 0.7312 0.5496 0.8984
H ×4 at 0.8492 0.9053 0.6826
H ×4 at 0.6419 0.6133 0.5880
H ×4 at 0.5291 0.0365 0.3036
H ×4 at 0.0790 0.2875 0.0608
H ×4 at 0.1558 0.8703 0.4033
Ru ×2 at 0.0000 0.0000 0.0000
Cl ×4 at 0.1267 0.5639 0.3652
Cl ×4 at 0.8399 0.1727 0.8738
Cl ×4 at 0.6615 0.6054 0.3775
O ×4 at 0.6176 0.8243 0.1332
O ×4 at 0.2964 0.6194 0.9028
O ×4 at 0.2832 0.1137 0.4016
O ×4 at 0.9067 0.6434 0.8892
O ×4 at 0.3862 0.5042 0.1091
Volume 414.8 Å³ per formula unit, formation energy -1.218 eV/atom

K2HgAlCl6
Space group Fm-3m (No. 225), 40 atoms in the conventional cell
Cell: a = 10.232 Å
K ×8 at 0.7500 0.7500 0.7500
Al ×4 at 0.0000 0.5000 0.5000
Hg ×4 at 0.5000 0.0000 0.0000
Cl ×24 at 0.7266 0.0000 0.5000
Volume 267.8 Å³ per formula unit, formation energy -1.632 eV/atom
Same arrangement of atoms: Sr2SmBiO6, Cs2LiMoBr6, Rb2AgCoF6, K2HgAsCl6